# Crystal structures (calculated, ±3 kJ/mol per atom)

### K2CuI2O
Space group P4/mmm (No. 123), 6 atoms in the conventional cell
Cell: a = 5.544 Å, c = 6.666 Å
K ×2 at 0.5000 0.0000 0.5000; neighbours 2 O at 2.77 Å, 2 I at 3.33 Å
Cu ×1 at 0.5000 0.5000 0.0000; neighbours 4 I at 2.77 Å
I ×2 at 0.5000 0.0000 0.0000; neighbours 2 Cu at 2.77 Å, 2 K at 3.33 Å
O ×1 at 0.5000 0.5000 0.5000; neighbours 4 K at 2.77 Å
Volume 204.9 Å³ per formula unit, formation energy -373 kJ/mol

### KCuIO6
Space group C2 (No. 5), 18 atoms in the conventional cell
Cell: a = 5.121 Å, b = 8.632 Å, c = 5.905 Å, β = 91.01 °
K ×2 at 0.5000 0.4931 0.5000; neighbours 6 O at 2.68–2.70 Å
Cu ×2 at 0.5000 0.1653 0.0000; neighbours 6 O at 1.87–2.03 Å
I ×2 at 0.5000 0.8289 0.0000; neighbours 6 O at 1.85–1.90 Å
O ×4 at 0.6776 0.6941 0.1913; neighbours 1 I at 1.85 Å, 1 Cu at 2.03 Å, 1 K at 2.69 Å
O ×4 at 0.6184 0.9994 0.1777; neighbours 1 Cu at 1.87 Å, 1 I at 1.90 Å, 1 K at 2.70 Å
O ×4 at 0.1946 0.8129 0.1733; neighbours 1 I at 1.89 Å, 1 Cu at 1.90 Å, 1 K at 2.68 Å
Volume 130.5 Å³ per formula unit, formation energy -502 kJ/mol

### K2CuPrI6
Space group Fm-3m (No. 225), 40 atoms in the conventional cell
Cell: a = 11.767 Å
K ×8 at 0.2500 0.7500 0.7500; neighbours 12 I at 4.16 Å
Pr ×4 at 0.0000 0.0000 0.0000; neighbours 6 I at 3.06 Å
Cu ×4 at 0.0000 0.5000 0.0000; neighbours 6 I at 2.83 Å
I ×24 at 0.7403 0.0000 0.0000; neighbours 1 Cu at 2.83 Å, 1 Pr at 3.06 Å, 4 K at 4.16 Å
Volume 407.3 Å³ per formula unit, formation energy -1244 kJ/mol
Same arrangement of atoms: Cs2AgLaCl6, Rb2TlCuBr6, Cs2LiLaCl6, K2AlInI6

### K2CuTaI6
Space group Fm-3m (No. 225), 40 atoms in the conventional cell
Cell: a = 11.298 Å
K ×8 at 0.7500 0.7500 0.2500; neighbours 12 I at 3.99 Å
Ta ×4 at 0.0000 0.0000 0.0000; neighbours 6 I at 2.82 Å
Cu ×4 at 0.0000 0.0000 0.5000; neighbours 6 I at 2.83 Å
I ×24 at 0.7506 0.0000 0.0000; neighbours 1 Ta at 2.82 Å, 1 Cu at 2.83 Å, 4 K at 3.99 Å
Volume 360.6 Å³ per formula unit, formation energy -724 kJ/mol
Same arrangement of atoms: Ba2LaUO6, K2NaScBr6, Sr2TaVO6, Pb2ZrSnO6

### Na2Li2CuI2O2
Space group I4/mmm (No. 139), 18 atoms in the conventional cell
Cell: a = 4.015 Å, c = 21.811 Å
Na ×4 at 0.0000 0.0000 0.9463; neighbours 4 O at 2.32 Å, 4 I at 3.81 Å
Li ×4 at 0.5000 0.0000 0.7500; neighbours 4 I at 2.66 Å
Cu ×2 at 0.5000 0.5000 0.0000; neighbours 4 O at 2.01 Å
I ×4 at 0.5000 0.5000 0.8298; neighbours 4 Li at 2.66 Å, 4 Na at 3.81 Å
O ×4 at 0.0000 0.5000 0.0000; neighbours 2 Cu at 2.01 Å, 4 Na at 2.32 Å
Volume 175.8 Å³ per formula unit, formation energy -999 kJ/mol

### MgCu2I4O12
Space group P1 (No. 1), 19 atoms in the conventional cell
Cell: a = 5.803 Å, b = 6.445 Å, c = 8.120 Å, α = 85.66 °, β = 89.15 °, γ = 85.20 °
Mg ×1 at 0.5999 0.1344 0.3486; neighbours 6 O at 2.05–2.16 Å
Cu ×1 at 0.8819 0.5662 0.7374; neighbours 4 O at 1.91–2.40 Å
Cu ×1 at 0.2387 0.9526 0.1730; neighbours 4 O at 1.89–2.43 Å
I ×1 at 0.3570 0.3887 0.9904; neighbours 3 O at 1.79–1.85 Å
I ×1 at 0.8411 0.8971 0.0053; neighbours 3 O at 1.81–1.84 Å
I ×1 at 0.1356 0.0562 0.5891; neighbours 3 O at 1.80–1.82 Å
I ×1 at 0.6886 0.5525 0.4235; neighbours 3 O at 1.81–1.83 Å
O ×1 at 0.5109 0.3587 0.5195; neighbours 1 I at 1.81 Å, 1 Mg at 2.11 Å
O ×1 at 0.3641 0.9450 0.4581; neighbours 1 I at 1.82 Å, 1 Mg at 2.06 Å, 1 Cu at 2.43 Å
O ×1 at 0.9655 0.4763 0.5237; neighbours 1 I at 1.83 Å, 1 Cu at 1.91 Å
O ×1 at 0.8920 0.0030 0.4683; neighbours 1 I at 1.80 Å, 1 Mg at 2.05 Å
O ×1 at 0.7335 0.4065 0.2411; neighbours 1 I at 1.82 Å, 1 Mg at 2.10 Å
O ×1 at 0.1255 0.8484 0.7491; neighbours 1 I at 1.80 Å, 1 Cu at 2.40 Å
O ×1 at 0.6981 0.7024 0.9048; neighbours 1 I at 1.81 Å, 1 Cu at 1.93 Å
O ×1 at 0.3118 0.2357 0.1883; neighbours 1 I at 1.85 Å, 1 Cu at 1.92 Å, 1 Mg at 2.16 Å
O ×1 at 0.6497 0.9052 0.1853; neighbours 1 I at 1.82 Å, 1 Mg at 2.06 Å, 1 Cu at 2.38 Å
O ×1 at 0.5645 0.2131 0.8949; neighbours 1 I at 1.79 Å
O ×1 at 0.0783 0.7295 0.1077; neighbours 1 I at 1.84 Å, 1 Cu at 1.89 Å
O ×1 at 0.1014 0.3347 0.8846; neighbours 1 I at 1.80 Å, 1 Cu at 2.18 Å
Volume 301.8 Å³ per formula unit, formation energy -1141 kJ/mol